Crystal structures (calculated, machine-learned potential, ±0.03 eV per atom)

LaY3S6
Space group P2_1/m (No. 11), 20 atoms in the conventional cell
Cell: a = 11.031 Å, b = 3.989 Å, c = 11.317 Å, β = 108.73 °
La ×2 at 0.4493 0.2500 0.3044; neighbours 8 S at 2.93–3.05 Å
Y ×2 at 0.0565 0.2500 0.1672; neighbours 6 S at 2.66–2.77 Å
Y ×2 at 0.8204 0.2500 0.4986; neighbours 7 S at 2.69–2.91 Å
Y ×2 at 0.3385 0.2500 0.9125; neighbours 6 S at 2.65–2.78 Å
S ×2 at 0.0206 0.2500 0.3883; neighbours 4 Y at 2.66–2.86 Å
S ×2 at 0.5829 0.2500 0.9072; neighbours 3 Y at 2.72–2.78 Å, 2 La at 3.05 Å
S ×2 at 0.1065 0.2500 0.9433; neighbours 4 Y at 2.69–2.76 Å
S ×2 at 0.7676 0.2500 0.7287; neighbours 3 Y at 2.77–2.85 Å, 2 La at 3.04 Å
S ×2 at 0.3797 0.2500 0.5365; neighbours 2 Y at 2.91 Å, 3 La at 2.93–2.96 Å
S ×2 at 0.6966 0.2500 0.2487; neighbours 3 Y at 2.65–2.72 Å, 1 La at 2.99 Å
Volume 235.8 Å³ per formula unit, formation energy -24.70 eV per formula unit

LiMn2F7
Space group P1 (No. 1), 80 atoms in the conventional cell
Cell: a = 8.303 Å, b = 9.325 Å, c = 12.698 Å, α = 89.20 °, β = 76.23 °, γ = 89.11 °
Li: neighbours 4 to 5 F at 1.83–2.37 Å
Mn: neighbours 6 to 7 F at 1.73–2.59 Å
F: neighbours 0 to 2 Li at 1.83–2.37 Å, 1 to 3 Mn at 1.73–2.59 Å
Volume 119.3 Å³ per formula unit, formation energy -27.53 eV per formula unit

ZnHfS3O12
Space group R3c (No. 161), 102 atoms in the conventional cell
Cell: a = 8.682 Å, c = 22.406 Å
Hf ×6 at 0.3333 0.6667 0.3102; neighbours 6 O at 2.04–2.06 Å
Zn ×6 at 0.3333 0.6667 0.0200; neighbours 6 O at 2.04 Å
S ×18 at 0.2934 0.0083 0.2511; neighbours 4 O at 1.43–1.49 Å
O ×18 at 0.2122 0.0347 0.3032; neighbours 1 S at 1.44 Å, 1 Zn at 2.05 Å
O ×18 at 0.4633 0.3088 0.0308; neighbours 1 S at 1.49 Å, 1 Hf at 2.06 Å
O ×18 at 0.3529 0.4885 0.0746; neighbours 1 S at 1.43 Å, 1 Zn at 2.04 Å
O ×18 at 0.3016 0.8414 0.2580; neighbours 1 S at 1.49 Å, 1 Hf at 2.04 Å
Volume 243.8 Å³ per formula unit, formation energy -34.09 eV per formula unit